## Relaxed crystal structure (calculated, from a machine-learned potential, ±0.05 eV per atom)

Eu2Pd3Sb3
Space group R-3m (No. 166), 24 atoms in the conventional cell
Cell: a = 4.469 Å, c = 32.719 Å
Eu ×6 at 0.0000 0.0000 0.7430; neighbours 7 Pd at 3.09–3.92 Å, 7 Sb at 3.22–3.98 Å, 6 Eu at 4.47 Å
Sb ×6 at 0.3333 0.6667 0.5313; neighbours 3 Pd at 2.78 Å, 4 Eu at 3.22–3.98 Å, 3 Sb at 3.29 Å
Sb ×3 at 0.3333 0.6667 0.6667; neighbours 6 Pd at 2.65 Å, 6 Eu at 3.59 Å
Pd ×3 at 0.6667 0.3333 0.8333; neighbours 6 Sb at 2.78 Å, 6 Eu at 3.92 Å
Pd ×6 at 0.0000 0.0000 0.6487; neighbours 3 Sb at 2.65 Å, 3 Pd at 2.84 Å, 4 Eu at 3.09–3.21 Å
Volume 188.6 Å³ per formula unit, formation energy -6.11 eV per formula unit

---

## Relaxed crystal structure (±0.05 eV/atom)

### EuPd2Sb2
Space group P4/nmm (No. 129), 10 atoms in the conventional cell
Cell: a = 4.606 Å, c = 10.535 Å
Eu ×2; neighbours 9 Pd at 3.44–4.06 Å, 9 Sb at 3.48–3.88 Å, 4 Eu at 4.61 Å
Sb ×2; neighbours 4 Pd at 2.67 Å, 4 Sb at 3.26 Å, 4 Eu at 3.56 Å
Sb ×2; neighbours 5 Pd at 2.59–2.66 Å, 5 Eu at 3.48–3.88 Å
Pd ×2; neighbours 4 Sb at 2.66 Å, 4 Pd at 3.26 Å, 4 Eu at 3.44 Å
Pd ×2; neighbours 5 Sb at 2.59–2.67 Å, 5 Eu at 3.53–4.06 Å
Volume 111.8 Å³ per formula unit, formation energy -0.879 eV/atom
Same arrangement of atoms: CeCu2Sb2, CePd2Sn2, SmNi2Sn2, BaCu2Sb2